# E2Zr2O7 (Fd-3m), E = La, Nd, Sm and Tb (calculated, from a machine-learned potential, ±0.7 kcal/mol per atom)

compound,a (Å),volume per formula unit (Å³),E–O distance (Å),energy of formation (kcal/mol)
La2Zr2O7,10.766,156.0,2.33,−977
Nd2Zr2O7,10.627,150.0,2.30,−973
Sm2Zr2O7,10.567,147.5,2.29,−970
Tb2Zr2O7,10.486,144.1,2.27,−971